## Crystal structure (computed, machine-learned potential, ±0.03 eV/atom)

### Na6Al4Si3S3O24
Space group P1 (No. 1), 120 atoms in the conventional cell
Cell: a = 8.544 Å, b = 8.549 Å, c = 21.252 Å, α = 88.47 °, β = 89.22 °, γ = 61.59 °
Na: neighbours 6 to 8 O at 2.24–3.04 Å
Al: neighbours 4 to 6 O at 1.73–2.27 Å
Si: neighbours 4 O at 1.59–1.67 Å
S: neighbours 4 O at 1.44–1.50 Å
O: neighbours 0 to 1 Si at 1.59–1.67 Å, 0 to 1 Al at 1.73–2.27 Å, 0 to 4 Na at 2.24–3.04 Å, 0 to 1 S at 1.44–1.50 Å
Volume 454.9 Å³ per formula unit, formation energy -2.566 eV/atom

---

## Polymorphs of MgAl2SiO7 (±7 meV/atom)

A) C2/c, 109.3 Å³ per formula unit, energy above the lowest 0 meV/atom; a = 9.612 Å, b = 5.576 Å, c = 16.776 Å, β = 103.5 °
   Mg: 6 O at 1.94–2.31 Å
   Al: 6 O at 1.78–2.06 Å
   Si: 4 O at 1.62–1.66 Å
   O: 0 to 1 Si at 1.62–1.66 Å, 1 to 3 Al at 1.78–2.06 Å, 0 to 2 Mg at 1.94–2.31 Å, 0 to 1 O at 1.57 Å
B) P-1, 109.3 Å³ per formula unit, energy above the lowest 0 meV/atom; a = 5.546 Å, b = 5.570 Å, c = 8.415 Å, α = 75.7 °, β = 81.1 °, γ = 60.3 °
   Mg: 6 O at 1.94–2.30 Å
   Al: 6 O at 1.78–2.08 Å
   Si: 4 O at 1.62–1.66 Å
   O: 0 to 1 Si at 1.62–1.66 Å, 1 to 3 Al at 1.78–2.08 Å, 0 to 2 Mg at 1.94–2.30 Å, 0 to 1 O at 1.57 Å

---

## Polymorphs of Mg2Al4Si5O18 (±19 kJ/mol)

1) P1, 383.8 Å³ per formula unit, relative energy 67.9 kJ/mol; a = 9.343 Å, b = 9.675 Å, c = 9.744 Å, α = 60.6 °, β = 89.9 °, γ = 89.9 °
   Mg: 6 O at 1.96–2.27 Å
   Al: 4 O at 1.69–1.80 Å
   Si: 4 O at 1.56–1.69 Å
   O: 0 to 2 Si at 1.56–1.69 Å, 0 to 2 Al at 1.69–1.80 Å, 0 to 1 Mg at 1.96–2.27 Å
2) Cccm, 385.1 Å³ per formula unit, relative energy 0.0 kJ/mol; a = 9.688 Å, b = 17.035 Å, c = 9.333 Å
   Mg: 6 O at 2.09 Å
   Al: 4 O at 1.70–1.77 Å
   Si: 4 O at 1.57–1.63 Å
   O: 1 to 2 Si at 1.57–1.63 Å, 0 to 1 Al at 1.70–1.77 Å, 0 to 1 Mg at 2.09 Å

---

## Crystal structures (±0.05 eV/atom)

NaAlSiO4
Space group Pmc2_1 (No. 26), 28 atoms in the conventional cell
Cell: a = 2.726 Å, b = 10.062 Å, c = 8.624 Å
Na ×2 at 0.0000 0.5885 0.7384; neighbours 8 O at 2.25–2.43 Å
Na ×2 at 0.5000 0.9020 0.2565; neighbours 9 O at 2.25–3.02 Å
Al ×2 at 0.5000 0.8621 0.9342; neighbours 6 O at 1.87–1.98 Å
Al ×2 at 0.5000 0.3519 0.9211; neighbours 6 O at 1.85–2.03 Å
Si ×2 at 0.0000 0.6384 0.0524; neighbours 6 O at 1.77–1.84 Å
Si ×2 at 0.0000 0.1491 0.0867; neighbours 6 O at 1.79–1.82 Å
O ×2 at 0.0000 0.9009 0.7893; neighbours 1 Si at 1.82 Å, 2 Al at 1.89 Å, 2 Na at 2.42 Å
O ×2 at 0.5000 0.6071 0.1911; neighbours 2 Si at 1.84 Å, 1 Al at 2.03 Å, 3 Na at 2.43–3.02 Å
O ×2 at 0.0000 0.8134 0.0720; neighbours 1 Si at 1.77 Å, 2 Al at 1.87 Å, 2 Na at 2.28 Å
O ×2 at 0.5000 0.6696 0.9231; neighbours 2 Si at 1.79 Å, 1 Al at 1.94 Å, 2 Na at 2.25 Å
O ×2 at 0.0000 0.2285 0.8985; neighbours 1 Si at 1.81 Å, 2 Al at 1.85 Å, 2 Na at 2.25 Å
O ×2 at 0.5000 0.2602 0.1235; neighbours 2 Si at 1.79 Å, 1 Al at 1.97 Å, 2 Na at 2.27 Å
O ×2 at 0.5000 0.0395 0.0330; neighbours 2 Si at 1.81 Å, 1 Al at 1.98 Å, 2 Na at 2.37–2.46 Å
O ×2 at 0.0000 0.4689 0.9801; neighbours 1 Si at 1.82 Å, 2 Al at 1.87 Å, 2 Na at 2.30–2.41 Å
Volume 59.1 Å³ per formula unit, formation energy -2.981 eV/atom

SrAl2Si2
Space group P-3m1 (No. 164), 5 atoms in the conventional cell
Cell: a = 4.173 Å, c = 7.386 Å
Sr ×1 at 0.0000 0.0000 0.5000; neighbours 6 Si at 3.15 Å, 6 Al at 3.66 Å, 6 Sr at 4.17 Å
Al ×2 at 0.6667 0.3333 0.8737; neighbours 4 Si at 2.52–2.59 Å, 3 Sr at 3.66 Å
Si ×2 at 0.6667 0.3333 0.2245; neighbours 4 Al at 2.52–2.59 Å, 3 Sr at 3.15 Å
Volume 111.4 Å³ per formula unit, formation energy -0.343 eV/atom

AgBaCaF7
Space group P2_1/c (No. 14), 40 atoms in the conventional cell
Cell: a = 5.626 Å, b = 10.903 Å, c = 9.554 Å, β = 91.36 °
Ba ×4 at 0.7267 0.3479 0.4781; neighbours 11 F at 2.58–3.33 Å
Ca ×4 at 0.2936 0.4271 0.1400; neighbours 7 F at 2.20–2.44 Å
Ag ×4 at 0.8080 0.6562 0.2033; neighbours 6 F at 2.02–2.07 Å
F ×4 at 0.8888 0.3912 0.8986; neighbours 1 Ag at 2.05 Å, 1 Ca at 2.26 Å, 1 Ba at 2.87 Å
F ×4 at 0.6554 0.9900 0.6020; neighbours 1 Ag at 2.04 Å, 2 Ca at 2.26–2.44 Å
F ×4 at 0.5082 0.7429 0.2759; neighbours 1 Ag at 2.07 Å, 1 Ca at 2.42 Å, 2 Ba at 2.90–2.97 Å
F ×4 at 0.0856 0.4456 0.6294; neighbours 1 Ag at 2.02 Å, 2 Ba at 2.68–2.70 Å
F ×4 at 0.7196 0.7603 0.5191; neighbours 1 Ag at 2.03 Å, 1 Ca at 2.37 Å, 2 Ba at 2.78–3.33 Å
F ×4 at 0.9998 0.8039 0.2763; neighbours 1 Ag at 2.05 Å, 1 Ca at 2.29 Å, 2 Ba at 2.95–3.23 Å
F ×4 at 0.5909 0.9814 0.1472; neighbours 1 Ca at 2.20 Å, 2 Ba at 2.58 Å
Volume 146.5 Å³ per formula unit, formation energy -2.858 eV/atom

Li24MnCr11O36
Space group P1 (No. 1), 72 atoms in the conventional cell
Cell: a = 4.944 Å, b = 9.551 Å, c = 13.009 Å, α = 88.34 °, β = 79.19 °, γ = 80.52 °
Li: neighbours 6 O at 1.98–2.26 Å
Mn: neighbours 6 O at 1.87–1.95 Å
Cr: neighbours 6 O at 1.81–2.00 Å
O: neighbours 1 to 2 Cr at 1.81–2.00 Å, 4 Li at 1.98–2.26 Å, 0 to 1 Mn at 1.87–1.95 Å
Volume 595.2 Å³ per formula unit, formation energy -2.231 eV/atom